Relaxed crystal structures (calculated, ±0.7 kcal/mol per atom)

CoP2O7
Space group R-3c (No. 167), 60 atoms in the conventional cell
Cell: a = 4.671 Å, c = 36.483 Å
Co ×6; neighbours 6 O at 1.85 Å
P ×12; neighbours 4 O at 1.52–1.56 Å
O ×36; neighbours 1 P at 1.52 Å, 1 Co at 1.85 Å
O ×6; neighbours 2 P at 1.56 Å
Volume 114.9 Å³ per formula unit, formation energy -433 kcal/mol

CoP4O12
Space group P2_1 (No. 4), 34 atoms in the conventional cell
Cell: a = 4.935 Å, b = 13.055 Å, c = 7.164 Å, β = 101.97 °
Co ×2; neighbours 6 O at 1.80–1.88 Å
P ×2; neighbours 4 O at 1.44–1.61 Å
P ×2; neighbours 4 O at 1.45–1.62 Å
P ×2; neighbours 4 O at 1.50–1.57 Å
P ×2; neighbours 4 O at 1.49–1.57 Å
O ×2; neighbours 1 P at 1.51 Å, 1 Co at 1.87 Å
O ×2; neighbours 1 P at 1.50 Å, 1 Co at 1.88 Å
O ×2; neighbours 1 P at 1.45 Å
O ×2; neighbours 1 P at 1.49 Å, 1 Co at 1.85 Å
O ×2; neighbours 2 P at 1.56–1.62 Å
O ×2; neighbours 2 P at 1.56–1.61 Å
O ×2; neighbours 1 P at 1.44 Å
O ×2; neighbours 1 P at 1.53 Å, 1 Co at 1.83 Å
O ×2; neighbours 1 P at 1.50 Å, 1 Co at 1.88 Å
O ×2; neighbours 1 P at 1.55 Å, 1 Co at 1.80 Å
O ×2; neighbours 2 P at 1.57 Å
O ×2; neighbours 2 P at 1.57–1.61 Å
Volume 225.8 Å³ per formula unit, formation energy -790 kcal/mol